Crystal structures (calculated, ±0.7 kcal/mol per atom)

Li3VS4
Space group Pmn2_1 (No. 31), 16 atoms in the conventional cell
Cell: a = 7.681 Å, b = 6.691 Å, c = 6.281 Å
Li ×2 at 0.0000 0.1521 0.4924; neighbours 4 S at 2.42–2.46 Å
Li ×4 at 0.7546 0.3247 0.0002; neighbours 4 S at 2.41–2.43 Å
V ×2 at 0.0000 0.8228 0.9971; neighbours 4 S at 2.15 Å
S ×2 at 0.0000 0.1260 0.8830; neighbours 1 V at 2.15 Å, 3 Li at 2.42–2.46 Å
S ×2 at 0.0000 0.8208 0.3388; neighbours 1 V at 2.15 Å, 3 Li at 2.41 Å
S ×4 at 0.7683 0.6721 0.8866; neighbours 1 V at 2.16 Å, 3 Li at 2.43–2.46 Å
Volume 161.4 Å³ per formula unit, formation energy -216 kcal/mol

Ba3SnS4
Space group R3m (No. 160), 24 atoms in the conventional cell
Cell: a = 8.992 Å, c = 10.630 Å
Ba ×9 at 0.8322 0.1678 0.1742; neighbours 6 S at 3.14–3.18 Å
Sn ×3 at 0.0000 0.0000 0.5224; neighbours 3 S at 2.59 Å
S ×3 at 0.0000 0.0000 0.0105; neighbours 6 Ba at 3.14 Å
S ×9 at 0.8576 0.1424 0.6484; neighbours 1 Sn at 2.59 Å, 4 Ba at 3.17–3.18 Å
Volume 248.1 Å³ per formula unit, formation energy -366 kcal/mol

MoWSe4
Space group P-3m1 (No. 164), 12 atoms in the conventional cell
Cell: a = 3.276 Å, c = 34.841 Å
Mo ×2 at 0.3333 0.6667 0.5925; neighbours 6 Se at 2.52 Å
W ×2 at 0.3333 0.6667 0.2218; neighbours 6 Se at 2.52 Å
Se ×2 at 0.3333 0.6667 0.4553; neighbours 3 Mo at 2.52 Å
Se ×2 at 0.3333 0.6667 0.8262; neighbours 3 W at 2.52 Å
Se ×2 at 0.6667 0.3333 0.2698; neighbours 3 W at 2.53 Å
Se ×2 at 0.6667 0.3333 0.6403; neighbours 3 Mo at 2.52 Å
Volume 161.9 Å³ per formula unit, formation energy -94 kcal/mol